# Crystal structure (computed, machine-learned potential, ±5 kJ/mol per atom)

### HNF2
Space group P1 (No. 1), 16 atoms in the conventional cell
Cell: a = 2.778 Å, b = 8.253 Å, c = 9.793 Å, α = 79.41 °, β = 87.22 °, γ = 85.85 °
H ×1 at 0.6929 0.5240 0.4208; neighbours 1 F at 0.93 Å
H ×1 at 0.3747 0.0239 0.9210; neighbours 1 F at 0.93 Å
H ×1 at 0.1135 0.3280 0.9480; neighbours 1 F at 0.93 Å
H ×1 at 0.8112 0.8276 0.4472; neighbours 1 F at 0.93 Å
N ×1 at 0.5477 0.2732 0.6322; neighbours 1 F at 1.31 Å
N ×1 at 0.9312 0.7263 0.7934; neighbours 1 F at 1.32 Å
N ×1 at 0.5269 0.7702 0.1308; neighbours 1 F at 1.31 Å
N ×1 at 0.9533 0.2221 0.2951; neighbours 1 F at 1.32 Å
F ×1 at 0.9659 0.6159 0.7116; neighbours 1 N at 1.32 Å
F ×1 at 0.0516 0.0604 0.9115; neighbours 1 H at 0.93 Å
F ×1 at 0.0038 0.5603 0.4116; neighbours 1 H at 0.93 Å
F ×1 at 0.9832 0.1132 0.2119; neighbours 1 N at 1.32 Å
F ×1 at 0.5795 0.1152 0.6259; neighbours 1 N at 1.31 Å
F ×1 at 0.4884 0.8635 0.4562; neighbours 1 H at 0.93 Å
F ×1 at 0.4175 0.3640 0.9574; neighbours 1 H at 0.93 Å
F ×1 at 0.5586 0.6120 0.1253; neighbours 1 N at 1.31 Å
Volume 55.0 Å³ per formula unit, formation energy -81 kJ/mol

---

# MH16N7O19 (Cc), M = La, Ce, Pr and Nd

compound,a (Å),b (Å),c (Å),β (°),formation energy from the elements (kJ/mol)
LaH16N7O19,11.099,8.800,17.699,103.5,-3532
CeH16N7O19,11.041,8.786,17.661,103.5,-3517
PrH16N7O19,11.014,8.777,17.636,103.4,-3503
NdH16N7O19,10.990,8.769,17.618,103.4,-3505

---

# NaH2NSO3 polymorphs (±1.2 kcal/mol)

A) P2_12_12_1, 86.8 Å³ per formula unit, relative energy 0.0 kcal/mol
   Na: 6 O at 2.28–2.58 Å
   H: 1 N at 1.02 Å
   S: 3 O at 1.45–1.46 Å, 1 N at 1.64 Å
   N: 2 H at 1.02 Å, 1 S at 1.64 Å
   O: 1 S at 1.45–1.46 Å, 1 to 3 Na at 2.28–2.58 Å
B) P2_12_12_1, 89.9 Å³ per formula unit, relative energy 30.2 kcal/mol
   Na: 5 to 7 O at 2.32–2.72 Å, 0 to 1 N at 2.50 Å
   H: 1 N at 1.02 Å
   S: 3 O at 1.45–1.47 Å, 0 to 1 N at 1.64 Å
   N: 2 H at 1.02 Å, 0 to 1 S at 1.64 Å, 0 to 1 Na at 2.50 Å
   O: 1 S at 1.45–1.47 Å, 1 to 3 Na at 2.32–2.72 Å
C) P2_1, 97.8 Å³ per formula unit, relative energy 72.8 kcal/mol
   Na: 4 to 7 O at 2.22–3.03 Å, 0 to 2 N at 2.48–2.82 Å
   H: 1 N at 1.01–1.03 Å
   S: 1 to 3 O at 1.44–1.69 Å, 0 to 1 N at 1.51–1.65 Å, 0 to 1 S at 2.00 Å
   N: 1 to 3 H at 1.01–1.03 Å, 0 to 1 S at 1.51–1.65 Å, 0 to 2 Na at 2.48–2.82 Å
   O: 0 to 2 S at 1.44–1.69 Å, 0 to 3 Na at 2.22–3.03 Å, 0 to 2 O at 1.33–1.36 Å

---

# H7NO6 polymorphs (±2 kcal/mol)

1) P2_1, 124.7 Å³ per formula unit, relative energy 6.9 kcal/mol; a = 3.385 Å, b = 15.588 Å, c = 9.474 Å, β = 93.9 °
   H: 1 O at 0.96–1.04 Å
   N: 3 O at 1.21–1.35 Å
   O: 0 to 1 N at 1.21–1.35 Å, 0 to 3 H at 0.96–1.04 Å

2) P2_12_12_1, 119.7 Å³ per formula unit, relative energy 8.1 kcal/mol; a = 3.305 Å, b = 9.917 Å, c = 14.605 Å
   H: 1 O at 0.96–1.06 Å
   N: 3 O at 1.21–1.32 Å
   O: 0 to 2 H at 0.96–1.06 Å, 0 to 1 N at 1.21–1.32 Å

3) P2_1, 117.6 Å³ per formula unit, relative energy 3.0 kcal/mol; a = 3.411 Å, b = 9.635 Å, c = 14.314 Å, β = 90.2 °
   H: 1 O at 0.97–1.03 Å
   N: 3 O at 1.24–1.26 Å
   O: 0 to 1 N at 1.24–1.26 Å, 0 to 3 H at 0.97–1.03 Å

4) P2_12_12_1, 116.1 Å³ per formula unit, relative energy 0.0 kcal/mol; a = 3.380 Å, b = 9.436 Å, c = 14.569 Å
   H: 1 O at 0.97–1.04 Å
   N: 3 O at 1.24 Å
   O: 0 to 1 N at 1.24 Å, 0 to 3 H at 0.97–1.04 Å

5) P2_1, 122.3 Å³ per formula unit, relative energy 6.5 kcal/mol; a = 3.438 Å, b = 12.798 Å, c = 11.115 Å, β = 90.8 °
   H: 1 O at 0.97–1.04 Å
   N: 3 O at 1.23–1.27 Å
   O: 0 to 1 N at 1.23–1.27 Å, 0 to 3 H at 0.97–1.04 Å

6) P2_1, 117.0 Å³ per formula unit, relative energy 5.0 kcal/mol; a = 3.381 Å, b = 14.497 Å, c = 9.652 Å, β = 98.2 °
   H: 1 O at 0.96–1.04 Å
   N: 3 O at 1.23–1.27 Å
   O: 0 to 1 N at 1.23–1.27 Å, 0 to 3 H at 0.96–1.04 Å

---

# Lowest-energy products of mixtures of solids, 0 K

2 NH3 + 3 Be → 3 H2 + Be3N2   -363 ± 90 kJ/mol
La2O3 + Au: no products of lower energy found
PrI3 + Ag: no products of lower energy found
3 NiCl2 + 2 Y → 3 Ni + 2 YCl3   -1099 ± 20 kJ/mol
GaBr3 + Lu → Ga + LuBr3   -395 ± 10 kJ/mol
EuF3 + Ir: no products of lower energy found
PbF2 + HgF2: no products of lower energy found
NdI3 + AgI: no products of lower energy found
3 PtS + 2 La → 3 Pt + La2S3   -964 ± 30 kJ/mol
GeSe2 + 2 Fe → FeGe + FeSe2   -42 ± 18 kJ/mol

---

# FeH10NS2O11 polymorphs (±7 meV/atom)

1) P2_1/c, 234.5 Å³ per formula unit, energy above the lowest 0 meV/atom
   Fe: 6 O at 1.97–2.02 Å
   H: 0 to 1 N at 1.02 Å, 0 to 1 O at 0.98 Å
   S: 4 O at 1.45–1.49 Å
   N: 4 H at 1.02 Å
   O: 0 to 1 S at 1.45–1.49 Å, 0 to 1 Fe at 1.97–2.02 Å, 0 to 2 H at 0.98 Å

2) P2_1/c, 264.9 Å³ per formula unit, energy above the lowest 169 meV/atom
   Fe: 5 O at 1.91–1.98 Å
   H: 0 to 1 O at 0.97–1.00 Å, 0 to 1 N at 1.03 Å
   S: 4 O at 1.44–1.52 Å
   N: 3 H at 1.03 Å, 1 O at 1.40 Å
   O: 0 to 1 S at 1.44–1.52 Å, 0 to 1 Fe at 1.91–1.98 Å, 0 to 2 H at 0.97–1.00 Å, 0 to 1 N at 1.40 Å

3) P2_1/c, 286.1 Å³ per formula unit, energy above the lowest 324 meV/atom
   Fe: 6 O at 1.84–2.12 Å
   H: 0 to 1 N at 1.02–1.05 Å, 0 to 1 O at 0.97 Å
   S: 4 O at 1.42–1.57 Å
   N: 4 H at 1.02–1.05 Å
   O: 0 to 1 S at 1.42–1.57 Å, 0 to 1 Fe at 1.84–2.12 Å, 0 to 1 H at 0.97 Å, 0 to 1 O at 1.20 Å

---

# H3NO4 polymorphs

1) Pna2_1, 78.2 Å³ per formula unit, relative energy 30 meV/atom
   H: 1 O at 1.01 Å
   H: 1 O at 0.97 Å
   H: 1 O at 0.97 Å
   N: 3 O at 1.20–1.35 Å
   O: 1 H at 1.01 Å, 1 N at 1.35 Å
   O: 1 N at 1.20 Å
   O: 1 N at 1.23 Å
   O: 2 H at 0.97 Å
2) Pna2_1, 77.3 Å³ per formula unit, relative energy 19 meV/atom
   H: 1 O at 0.97 Å
   H: 1 O at 0.97 Å
   H: 1 O at 1.02 Å
   N: 3 O at 1.21–1.34 Å
   O: 1 N at 1.21 Å
   O: 1 H at 1.02 Å, 1 N at 1.34 Å
   O: 1 N at 1.21 Å
   O: 2 H at 0.97 Å
3) Pna2_1, 71.5 Å³ per formula unit, relative energy 0 meV/atom
   H: 1 O at 1.01 Å
   H: 1 O at 1.01 Å
   H: 1 O at 1.01 Å
   N: 3 O at 1.25 Å
   O: 1 N at 1.25 Å
   O: 1 N at 1.25 Å
   O: 1 N at 1.25 Å
   O: 3 H at 1.01 Å

---

# Lowest-energy products of mixtures of solids, 0 K

NH3 + EuN: no products of lower energy found
ErI3 + EuI2: no products of lower energy found
HfF4 + TbF3: no products of lower energy found
Nd2Se3 + WSe2: no products of lower energy found
Sc2O3 + Ti: no products of lower energy found
BaTe + Rb2Te: no products of lower energy found

---

# H4NF polymorphs

a) R3c, 41.9 Å³ per formula unit, relative energy 6 meV/atom; a = 8.472 Å, c = 16.161 Å
   H: 1 N at 1.03 Å
   N: 4 H at 1.03 Å
b) P6_3mc, 60.7 Å³ per formula unit, relative energy 0 meV/atom; a = 4.424 Å, c = 7.159 Å
   H: 1 N at 1.04 Å
   N: 4 H at 1.04 Å

---

# Crystal structures (±0.05 eV per atom)

### KNa2H7P3N3O8
Space group P-1 (No. 2), 48 atoms in the conventional cell
Cell: a = 7.888 Å, b = 7.947 Å, c = 8.435 Å, α = 76.14 °, β = 83.31 °, γ = 77.12 °
K ×2 at 0.6194 0.7121 0.4506; neighbours 7 O at 2.69–3.31 Å, 1 N at 3.13 Å
Na ×2 at 0.9281 0.9850 0.3336; neighbours 6 O at 2.29–2.54 Å
Na ×2 at 0.1489 0.1529 0.9942; neighbours 6 O at 2.39–2.60 Å
P ×2 at 0.2512 0.7090 0.1553; neighbours 2 O at 1.49 Å, 2 N at 1.67 Å
P ×2 at 0.5521 0.1631 0.1519; neighbours 2 O at 1.49 Å, 2 N at 1.68–1.70 Å
P ×2 at 0.7886 0.4108 0.1399; neighbours 2 O at 1.50 Å, 2 N at 1.68–1.70 Å
H ×2 at 0.5417 0.7153 0.1026; neighbours 1 N at 1.02 Å
H ×2 at 0.2452 0.4279 0.1245; neighbours 1 N at 1.02 Å
H ×2 at 0.5054 0.4263 0.2269; neighbours 1 N at 1.02 Å
H ×2 at 0.9809 0.6969 0.6195; neighbours 1 O at 0.98 Å
H ×2 at 0.0539 0.6275 0.4642; neighbours 1 O at 0.97 Å
H ×2 at 0.2533 0.8265 0.4104; neighbours 1 O at 0.97 Å
H ×2 at 0.2765 0.0217 0.3441; neighbours 1 O at 0.98 Å
N ×2 at 0.4263 0.7810 0.0529; neighbours 1 H at 1.02 Å, 2 P at 1.68 Å
N ×2 at 0.2137 0.5572 0.0639; neighbours 1 H at 1.02 Å, 2 P at 1.67 Å
N ×2 at 0.6098 0.3262 0.2188; neighbours 1 H at 1.02 Å, 2 P at 1.70 Å, 1 K at 3.13 Å
O ×2 at 0.1001 0.8619 0.1336; neighbours 1 P at 1.49 Å, 3 Na at 2.30–2.42 Å
O ×2 at 0.6778 0.9946 0.2101; neighbours 1 P at 1.49 Å, 2 Na at 2.32–2.43 Å, 1 K at 2.73 Å
O ×2 at 0.3039 0.6181 0.3259; neighbours 1 P at 1.51 Å, 2 K at 2.83–3.11 Å
O ×2 at 0.9447 0.2716 0.1957; neighbours 1 P at 1.50 Å, 2 Na at 2.32–2.41 Å
O ×2 at 0.7609 0.5886 0.1802; neighbours 1 P at 1.50 Å, 1 Na at 2.42 Å, 1 K at 2.72 Å
O ×2 at 0.3607 0.1766 0.1987; neighbours 1 P at 1.50 Å, 1 Na at 2.60 Å, 1 K at 3.31 Å
O ×2 at 0.9508 0.6944 0.5111; neighbours 2 H at 0.97 Å, 1 Na at 2.41 Å, 1 K at 2.69 Å
O ×2 at 0.2282 0.9420 0.4370; neighbours 2 H at 0.97 Å, 2 Na at 2.29–2.54 Å, 1 K at 3.22 Å
Volume 249.7 Å³ per formula unit, formation energy -37.54 eV per formula unit

### GaH5Ge2CNO6
Space group P-1 (No. 2), 32 atoms in the conventional cell
Cell: a = 7.140 Å, b = 7.538 Å, c = 7.563 Å, α = 113.91 °, β = 109.07 °, γ = 100.16 °
Ga ×2 at 0.9152 0.2578 0.1842; neighbours 4 O at 1.81–1.85 Å
Ge ×2 at 0.7166 0.3103 0.5284; neighbours 4 O at 1.72–1.76 Å
Ge ×2 at 0.2455 0.0302 0.3203; neighbours 4 O at 1.72–1.76 Å
H ×2 at 0.7150 0.5112 0.9940; neighbours 1 C at 1.09 Å
H ×2 at 0.6765 0.6184 0.2310; neighbours 1 C at 1.09 Å
H ×2 at 0.7720 0.8714 0.1265; neighbours 1 N at 1.04 Å
H ×2 at 0.5495 0.7285 0.8887; neighbours 1 N at 1.02 Å
H ×2 at 0.5251 0.8335 0.1113; neighbours 1 N at 1.03 Å
C ×2 at 0.6136 0.5755 0.0617; neighbours 2 H at 1.09 Å, 1 N at 1.47 Å, 1 C at 1.52 Å
N ×2 at 0.6179 0.7650 0.0469; neighbours 3 H at 1.02–1.04 Å, 1 C at 1.47 Å
O ×2 at 0.7481 0.3304 0.3195; neighbours 1 Ge at 1.73 Å, 1 Ga at 1.83 Å
O ×2 at 0.7531 0.0818 0.5173; neighbours 2 Ge at 1.75 Å
O ×2 at 0.0063 0.0654 0.2398; neighbours 1 Ge at 1.72 Å, 1 Ga at 1.83 Å
O ×2 at 0.2843 0.8799 0.1008; neighbours 1 Ge at 1.73 Å, 1 Ga at 1.85 Å
O ×2 at 0.4508 0.2742 0.4819; neighbours 2 Ge at 1.76 Å
O ×2 at 0.8785 0.5300 0.7742; neighbours 1 Ge at 1.72 Å, 1 Ga at 1.81 Å
Volume 164.2 Å³ per formula unit, formation energy -20.52 eV per formula unit